Relaxed crystal structures (calculated, from a machine-learned potential, ±5 kJ/mol per atom)

### CsMn2P2
Space group I4/mmm (No. 139), 10 atoms in the conventional cell
Cell: a = 4.028 Å, c = 14.294 Å
Cs ×2 at 0.5000 0.5000 0.5000; neighbours 8 P at 3.66 Å, 8 Cs at 4.03–5.70 Å, 8 Mn at 4.10 Å
Mn ×4 at 0.0000 0.5000 0.2500; neighbours 4 P at 2.38 Å, 4 Mn at 2.85 Å, 4 Cs at 4.10 Å
P ×4 at 0.5000 0.5000 0.1607; neighbours 4 Mn at 2.38 Å, 4 Cs at 3.66 Å
Volume 115.9 Å³ per formula unit, formation energy -275 kJ/mol

### Cs2MnP2Se6
Space group P2_1/c (No. 14), 22 atoms in the conventional cell
Cell: a = 6.436 Å, b = 12.855 Å, c = 9.883 Å, β = 127.28 °
Cs ×4 at 0.2779 0.6706 0.0236; neighbours 12 Se at 3.66–4.19 Å
Mn ×2 at 0.0000 0.0000 0.0000; neighbours 6 Se at 2.73–2.79 Å
P ×4 at 0.3385 0.0394 0.8807; neighbours 3 Se at 2.17 Å, 1 P at 2.23 Å
Se ×4 at 0.2288 0.1699 0.9660; neighbours 1 P at 2.18 Å, 1 Mn at 2.77 Å, 4 Cs at 3.73–4.02 Å
Se ×4 at 0.0245 0.9252 0.7517; neighbours 1 P at 2.18 Å, 1 Mn at 2.73 Å, 4 Cs at 3.70–4.07 Å
Se ×4 at 0.5050 0.0804 0.7521; neighbours 1 P at 2.17 Å, 1 Mn at 2.79 Å, 4 Cs at 3.66–4.19 Å
Volume 325.3 Å³ per formula unit, formation energy -889 kJ/mol

### Cs2MnS2
Space group Ibam (No. 72), 20 atoms in the conventional cell
Cell: a = 7.288 Å, b = 13.755 Å, c = 6.395 Å
Cs ×8 at 0.8421 0.6505 0.5000; neighbours 6 S at 3.49–3.87 Å
Mn ×4 at 0.0000 0.0000 0.2500; neighbours 4 S at 2.45 Å
S ×8 at 0.1790 0.9038 0.0000; neighbours 2 Mn at 2.45 Å, 6 Cs at 3.49–3.87 Å
Volume 160.3 Å³ per formula unit, formation energy -660 kJ/mol

### Cs2MnTe2S6
Space group P-3c1 (No. 165), 22 atoms in the conventional cell
Cell: a = 6.925 Å, c = 15.811 Å
Cs ×4 at 0.6667 0.3333 0.7927; neighbours 9 S at 3.46–4.18 Å
Mn ×2 at 0.0000 0.0000 0.0000; neighbours 6 S at 2.61 Å
Te ×4 at 0.3333 0.6667 0.9636; neighbours 3 S at 2.35 Å
S ×12 at 0.1063 0.7795 0.8944; neighbours 1 Te at 2.35 Å, 1 Mn at 2.61 Å, 3 Cs at 3.46–4.18 Å
Volume 328.3 Å³ per formula unit, formation energy -769 kJ/mol

### CsMnSb
Space group P4/nmm (No. 129), 6 atoms in the conventional cell, origin choice 2
Cell: a = 4.780 Å, c = 8.776 Å
Cs ×2 at 0.7500 0.7500 0.6425; neighbours 6 Sb at 3.74–4.67 Å, 4 Mn at 3.94 Å, 8 Cs at 4.20–4.78 Å
Mn ×2 at 0.7500 0.2500 0.0000; neighbours 4 Sb at 2.84 Å, 4 Mn at 3.38 Å, 4 Cs at 3.94 Å
Sb ×2 at 0.7500 0.7500 0.1747; neighbours 4 Mn at 2.84 Å, 6 Cs at 3.74–4.67 Å
Volume 100.2 Å³ per formula unit, formation energy -148 kJ/mol

### Cs2MnSe2
Space group Ibam (No. 72), 20 atoms in the conventional cell
Cell: a = 7.495 Å, b = 14.263 Å, c = 6.663 Å
Cs ×8 at 0.6614 0.1487 0.0000; neighbours 6 Se at 3.60–3.97 Å
Mn ×4 at 0.5000 0.5000 0.2500; neighbours 4 Se at 2.57 Å
Se ×8 at 0.1822 0.0987 0.0000; neighbours 2 Mn at 2.57 Å, 6 Cs at 3.60–3.97 Å
Volume 178.1 Å³ per formula unit, formation energy -643 kJ/mol